Crystal structures (calculated, ±3 kJ/mol per atom)

Pt2MoBr
Space group F-43m (No. 216), 16 atoms in the conventional cell
Cell: a = 6.364 Å
Mo ×4 at 0.7500 0.2500 0.2500
Pt ×4 at 0.0000 0.5000 0.0000
Pt ×4 at 0.7500 0.2500 0.7500
Br ×4 at 0.5000 0.0000 0.5000
Volume 64.4 Å³ per formula unit, formation energy 224 kJ/mol

Rb3Mo2Br9
Space group P6_3/mmc (No. 194), 28 atoms in the conventional cell
Cell: a = 7.430 Å, c = 17.861 Å
Rb ×2 at 0.0000 0.0000 0.7500
Rb ×4 at 0.6667 0.3333 0.5679
Mo ×4 at 0.6667 0.3333 0.3266
Br ×12 at 0.1712 0.3424 0.9086
Br ×6 at 0.9877 0.4939 0.7500
Volume 427.0 Å³ per formula unit, formation energy -1740 kJ/mol

MoSBr
Space group F-43m (No. 216), 48 atoms in the conventional cell
Cell: a = 9.889 Å
Mo ×16 at 0.9009 0.0991 0.0991
S ×16 at 0.6329 0.1329 0.6329
Br ×16 at 0.1273 0.8727 0.3727
Volume 60.4 Å³ per formula unit, formation energy -257 kJ/mol

Mo3Te2Se7Br10
Space group P-1 (No. 2), 44 atoms in the conventional cell
Cell: a = 10.056 Å, b = 10.993 Å, c = 12.454 Å, α = 86.71 °, β = 85.16 °, γ = 76.34 °
Te ×2 at 0.1519 0.6616 0.7849
Te ×2 at 0.8683 0.4541 0.6336
Mo ×2 at 0.1974 0.9038 0.7771
Mo ×2 at 0.3934 0.9917 0.6468
Mo ×2 at 0.3943 0.9932 0.8677
Se ×2 at 0.8632 0.9214 0.3633
Se ×2 at 0.3830 0.1877 0.7466
Se ×2 at 0.7795 0.1175 0.4324
Se ×2 at 0.4428 0.7996 0.7646
Se ×2 at 0.1387 0.0831 0.9050
Se ×2 at 0.2213 0.8878 0.9835
Se ×2 at 0.4067 0.9545 0.2595
Br ×2 at 0.7564 0.5871 0.7917
Br ×2 at 0.4122 0.1458 0.4765
Br ×2 at 0.5863 0.8511 0.9808
Br ×2 at 0.9705 0.6757 0.5489
Br ×2 at 0.9365 0.8922 0.7922
Br ×2 at 0.6692 0.5186 0.5133
Br ×2 at 0.0898 0.3402 0.7658
Br ×2 at 0.6164 0.4931 0.2137
Br ×2 at 0.2265 0.7339 0.2977
Br ×2 at 0.9061 0.3768 0.0203
Volume 666.0 Å³ per formula unit, formation energy -1047 kJ/mol